Relaxed crystal structures (computed, ±0.03 eV/atom)

MgCO6
Space group P1 (No. 1), 32 atoms in the conventional cell
Cell: a = 5.177 Å, b = 9.737 Å, c = 10.461 Å, α = 103.17 °, β = 90.05 °, γ = 90.91 °
Mg ×1 at 0.6372 0.5234 0.3733; neighbours 5 O at 1.95–2.15 Å
Mg ×1 at 0.8615 0.5244 0.8740; neighbours 5 O at 1.95–2.15 Å
Mg ×1 at 0.3603 0.4795 0.6299; neighbours 5 O at 1.95–2.15 Å
Mg ×1 at 0.1357 0.4777 0.1292; neighbours 5 O at 1.95–2.15 Å
C ×1 at 0.6774 0.3978 0.0799; neighbours 3 O at 1.25–1.31 Å
C ×1 at 0.8134 0.3981 0.5814; neighbours 3 O at 1.25–1.31 Å
C ×1 at 0.3199 0.6045 0.9234; neighbours 3 O at 1.25–1.31 Å
C ×1 at 0.1839 0.6045 0.4219; neighbours 3 O at 1.25–1.31 Å
O ×1 at 0.7732 0.9222 0.3366; neighbours 1 O at 1.21 Å
O ×1 at 0.7657 0.0980 0.0813; neighbours 1 O at 1.21 Å
O ×1 at 0.2567 0.0599 0.6271; neighbours 1 O at 1.21 Å
O ×1 at 0.2133 0.9040 0.9294; neighbours 1 O at 1.21 Å
O ×1 at 0.2512 0.1211 0.3339; neighbours 1 O at 1.20 Å
O ×1 at 0.7346 0.0624 0.9640; neighbours 1 O at 1.21 Å
O ×1 at 0.7706 0.8818 0.6736; neighbours 1 O at 1.20 Å
O ×1 at 0.2431 0.9388 0.0468; neighbours 1 O at 1.21 Å
O ×1 at 0.9500 0.6298 0.4414; neighbours 1 C at 1.25 Å, 1 Mg at 1.95 Å
O ×1 at 0.5551 0.6296 0.9438; neighbours 1 C at 1.25 Å, 1 Mg at 1.95 Å
O ×1 at 0.0474 0.3728 0.5621; neighbours 1 C at 1.25 Å, 1 Mg at 1.95 Å
O ×1 at 0.4422 0.3727 0.0596; neighbours 1 C at 1.25 Å, 1 Mg at 1.95 Å
O ×1 at 0.7773 0.4421 0.1973; neighbours 1 C at 1.31 Å, 2 Mg at 1.97–2.04 Å
O ×1 at 0.7154 0.4428 0.6983; neighbours 1 C at 1.31 Å, 2 Mg at 1.97–2.04 Å
O ×1 at 0.2200 0.5604 0.8060; neighbours 1 C at 1.31 Å, 2 Mg at 1.98–2.04 Å
O ×1 at 0.2814 0.5593 0.3050; neighbours 1 C at 1.31 Å, 2 Mg at 1.97–2.04 Å
O ×1 at 0.3531 0.6184 0.5151; neighbours 1 C at 1.29 Å, 2 Mg at 2.00–2.15 Å
O ×1 at 0.1507 0.6177 0.0160; neighbours 1 C at 1.29 Å, 2 Mg at 2.00–2.15 Å
O ×1 at 0.6447 0.3846 0.4881; neighbours 1 C at 1.29 Å, 2 Mg at 2.00–2.15 Å
O ×1 at 0.8466 0.3843 0.9873; neighbours 1 C at 1.29 Å, 2 Mg at 2.00–2.15 Å
O ×1 at 0.7379 0.7866 0.7283; neighbours 1 O at 1.20 Å
O ×1 at 0.6129 0.8296 0.3037; neighbours 1 O at 1.21 Å
O ×1 at 0.2582 0.2156 0.2770; neighbours 1 O at 1.20 Å
O ×1 at 0.4092 0.1555 0.6653; neighbours 1 O at 1.21 Å
Volume 128.3 Å³ per formula unit, formation energy -1.379 eV/atom

Mg5C4O18
Space group P2_1/c (No. 14), 54 atoms in the conventional cell
Cell: a = 9.675 Å, b = 8.971 Å, c = 8.417 Å, β = 115.09 °
Mg ×4 at 0.6484 0.5757 0.0058; neighbours 6 O at 2.00–2.27 Å
Mg ×4 at 0.6535 0.9234 0.1396; neighbours 6 O at 1.99–2.20 Å
Mg ×2 at 0.0000 0.5000 0.0000; neighbours 6 O at 1.97–2.15 Å
C ×4 at 0.5182 0.6636 0.2600; neighbours 3 O at 1.27–1.29 Å
C ×4 at 0.9259 0.7162 0.2581; neighbours 3 O at 1.25–1.32 Å
O ×4 at 0.4998 0.5944 0.1185; neighbours 1 C at 1.29 Å, 2 Mg at 2.04 Å
O ×4 at 0.8022 0.0377 0.0406; neighbours 1 Mg at 2.20 Å
O ×4 at 0.7828 0.7421 0.1464; neighbours 1 C at 1.32 Å, 2 Mg at 2.00–2.04 Å
O ×4 at 0.4987 0.5957 0.3835; neighbours 1 C at 1.29 Å, 2 Mg at 2.05–2.09 Å
O ×4 at 0.9929 0.7989 0.3871; neighbours 1 C at 1.25 Å, 1 Mg at 2.03 Å
O ×4 at 0.5569 0.7996 0.2782; neighbours 1 C at 1.27 Å, 2 Mg at 2.07–2.10 Å
O ×4 at 0.9889 0.6000 0.2266; neighbours 1 C at 1.29 Å, 1 Mg at 2.15 Å
O ×4 at 0.2106 0.9063 0.2886; neighbours 1 Mg at 2.27 Å
O ×4 at 0.7755 0.9933 0.3843; neighbours 3 Mg at 1.97–2.00 Å
Volume 330.8 Å³ per formula unit, formation energy -1.413 eV/atom

MgCO6
Space group P-1 (No. 2), 32 atoms in the conventional cell
Cell: a = 5.179 Å, b = 8.678 Å, c = 10.539 Å, α = 90.86 °, β = 90.76 °, γ = 91.47 °
Mg ×2 at 0.1397 0.4887 0.1342; neighbours 5 O at 1.96–2.17 Å
Mg ×2 at 0.3587 0.4671 0.6300; neighbours 5 O at 1.95–2.15 Å
C ×2 at 0.1902 0.6207 0.4026; neighbours 3 O at 1.25–1.31 Å
C ×2 at 0.3208 0.6053 0.8948; neighbours 3 O at 1.25–1.31 Å
O ×2 at 0.8100 0.8265 0.1343; neighbours 1 O at 1.21 Å
O ×2 at 0.2399 0.9984 0.5876; neighbours 1 O at 1.21 Å
O ×2 at 0.1774 0.1019 0.2322; neighbours 1 O at 1.21 Å
O ×2 at 0.4147 0.0834 0.6234; neighbours 1 O at 1.21 Å
O ×2 at 0.4425 0.3692 0.0914; neighbours 1 C at 1.25 Å, 1 Mg at 1.96 Å
O ×2 at 0.0430 0.3528 0.5826; neighbours 1 C at 1.25 Å, 1 Mg at 1.95 Å
O ×2 at 0.2882 0.5821 0.2930; neighbours 1 C at 1.31 Å, 2 Mg at 1.99–2.05 Å
O ×2 at 0.2159 0.5524 0.7887; neighbours 1 C at 1.31 Å, 2 Mg at 1.98–2.05 Å
O ×2 at 0.8448 0.3745 0.0163; neighbours 1 C at 1.29 Å, 2 Mg at 2.00–2.17 Å
O ×2 at 0.6417 0.3738 0.5056; neighbours 1 C at 1.29 Å, 2 Mg at 2.00–2.15 Å
O ×2 at 0.2777 0.0672 0.9239; neighbours 1 O at 1.21 Å
O ×2 at 0.2206 0.1922 0.3185; neighbours 1 O at 1.21 Å
Volume 118.4 Å³ per formula unit, formation energy -1.380 eV/atom

### RbMg6CO8
Space group P1 (No. 1), 16 atoms in the conventional cell
Cell: a = 4.089 Å, b = 4.090 Å, c = 11.586 Å, α = 90.06 °, β = 90.61 °, γ = 90.11 °
Rb ×1 at 0.2207 0.2100 0.0792
Mg ×1 at 0.9676 0.9704 0.5226
Mg ×1 at 0.4661 0.4689 0.5226
Mg ×1 at 0.9584 0.4717 0.3351
Mg ×1 at 0.9720 0.4709 0.7109
Mg ×1 at 0.4641 0.9661 0.3357
Mg ×1 at 0.4732 0.9697 0.7109
C ×1 at 0.7252 0.7159 0.9409
O ×1 at 0.9625 0.9709 0.3138
O ×1 at 0.9737 0.9717 0.6971
O ×1 at 0.4587 0.4671 0.3138
O ×1 at 0.4706 0.4687 0.6971
O ×1 at 0.9241 0.5225 0.9009
O ×1 at 0.9657 0.4703 0.5089
O ×1 at 0.5304 0.9163 0.9013
O ×1 at 0.4672 0.9689 0.5092
Volume 193.8 Å³ per formula unit, formation energy −2.526 eV/atom

### RbMg6CO8
Space group Pm (No. 6), 16 atoms in the conventional cell
Cell: a = 5.200 Å, b = 6.586 Å, c = 5.771 Å, β = 97.52 °
Rb ×1 at 0.0781 0.0000 0.1508
Mg ×1 at 0.5605 0.0000 0.4257
Mg ×1 at 0.5022 0.5000 0.3900
Mg ×2 at 0.0404 0.7314 0.5909
Mg ×2 at 0.5867 0.7514 0.8870
C ×1 at 0.0997 0.5000 0.0117
O ×2 at 0.9817 0.6701 0.9197
O ×2 at 0.4116 0.7499 0.5569
O ×1 at 0.8984 0.0000 0.5891
O ×1 at 0.8735 0.5000 0.4332
O ×1 at 0.5650 0.0000 0.0725
O ×1 at 0.3815 0.5000 0.0177
Volume 195.9 Å³ per formula unit, formation energy −2.344 eV/atom

### Mg6SiCO8
Space group Pm (No. 6), 16 atoms in the conventional cell
Cell: a = 4.319 Å, b = 8.156 Å, c = 4.333 Å, β = 90.49 °
Mg ×1 at 0.4917 0.5000 0.4603
Mg ×1 at 0.4524 0.0000 0.4216
Mg ×2 at 0.4727 0.2315 0.9766
Mg ×2 at 0.9694 0.2173 0.4349
Si ×1 at 0.0203 0.5000 0.9089
C ×1 at 0.1314 0.0000 0.0227
O ×2 at 0.9052 0.3221 0.0146
O ×2 at 0.4807 0.2479 0.4981
O ×1 at 0.3927 0.5000 0.9824
O ×1 at 0.8037 0.0000 0.1411
O ×1 at 0.9815 0.5000 0.5332
O ×1 at 0.0702 0.0000 0.6817
Volume 152.6 Å³ per formula unit, formation energy −2.421 eV/atom

### Mg6SnCO8
Space group P1 (No. 1), 16 atoms in the conventional cell
Cell: a = 4.084 Å, b = 4.084 Å, c = 10.971 Å, α = 98.16 °, β = 92.58 °, γ = 90.13 °
Mg ×1 at 0.0063 0.9378 0.5157
Mg ×1 at 0.5083 0.4374 0.5157
Mg ×1 at 0.0325 0.5148 0.7123
Mg ×1 at 0.9856 0.3606 0.3191
Mg ×1 at 0.5290 0.0117 0.7125
Mg ×1 at 0.4820 0.8642 0.3202
Sn ×1 at 0.8164 0.3961 0.0466
C ×1 at 0.4368 0.7308 0.9578
O ×1 at 0.0281 0.0122 0.7053
O ×1 at 0.9805 0.8572 0.3072
O ×1 at 0.5333 0.5083 0.7074
O ×1 at 0.4832 0.3593 0.3076
O ×1 at 0.1433 0.6306 0.9277
O ×1 at 0.0074 0.4352 0.5087
O ×1 at 0.5218 0.0090 0.9276
O ×1 at 0.5055 0.9347 0.5088
Volume 181.0 Å³ per formula unit, formation energy −2.427 eV/atom

### Mg6SnCO8
Space group P1 (No. 1), 16 atoms in the conventional cell
Cell: a = 4.012 Å, b = 4.014 Å, c = 11.646 Å, α = 99.28 °, β = 99.00 °, γ = 90.50 °
Mg ×1 at 0.7453 0.7414 0.0967
Mg ×1 at 0.9450 0.9469 0.4802
Mg ×1 at 0.8204 0.3238 0.2726
Mg ×1 at 0.0445 0.5451 0.6958
Mg ×1 at 0.3252 0.8190 0.2726
Mg ×1 at 0.5420 0.0490 0.6975
Sn ×1 at 0.1943 0.1887 0.9866
C ×1 at 0.4744 0.4771 0.4813
O ×1 at 0.3141 0.3125 0.2610
O ×1 at 0.5615 0.5655 0.7332
O ×1 at 0.8287 0.8274 0.2789
O ×1 at 0.0241 0.0276 0.6589
O ×1 at 0.7312 0.2291 0.0715
O ×1 at 0.7955 0.4224 0.4712
O ×1 at 0.2333 0.7269 0.0714
O ×1 at 0.4205 0.7974 0.4707
Volume 182.7 Å³ per formula unit, formation energy −2.336 eV/atom

### Mg14SnCO16
Space group Pmm2 (No. 25), 32 atoms in the conventional cell
Cell: a = 8.602 Å, b = 8.698 Å, c = 4.181 Å
Mg ×1 at 0.5000 0.0000 0.0029
Mg ×1 at 0.5000 0.5000 0.0018
Mg ×2 at 0.0000 0.2636 0.5077
Mg ×2 at 0.5000 0.2521 0.5024
Mg ×2 at 0.2607 0.0000 0.5034
Mg ×2 at 0.2595 0.5000 0.5019
Mg ×4 at 0.2516 0.2620 0.0023
Sn ×1 at 0.0000 0.0000 0.0069
C ×1 at 0.0000 0.5000 0.0439
O ×2 at 0.2634 0.0000 0.0029
O ×2 at 0.2714 0.5000 0.0009
O ×4 at 0.2469 0.2541 0.5027
O ×1 at 0.0000 0.0000 0.5079
O ×1 at 0.0000 0.5000 0.3637
O ×1 at 0.5000 0.0000 0.5028
O ×1 at 0.5000 0.5000 0.5016
O ×2 at 0.0000 0.2373 0.0026
O ×2 at 0.5000 0.2483 0.0025
Volume 312.8 Å³ per formula unit, formation energy −2.614 eV/atom

### Mg30SnCO32
Space group Pm (No. 6), 64 atoms in the conventional cell
Cell: a = 8.459 Å, b = 8.511 Å, c = 8.493 Å, β = 90.44 °
Mg ×1 at 0.0030 0.5000 0.0047
Mg ×1 at 0.0045 0.0000 0.5015
Mg ×1 at 0.4982 0.0000 0.0017
Mg ×1 at 0.4978 0.5000 0.0032
Mg ×1 at 0.4993 0.0000 0.4992
Mg ×1 at 0.4996 0.5000 0.4983
Mg ×2 at 0.9994 0.2432 0.7402
Mg ×2 at 0.0009 0.2624 0.2671
Mg ×2 at 0.4999 0.2488 0.7482
Mg ×2 at 0.5012 0.2518 0.2513
Mg ×2 at 0.7474 0.2522 0.9992
Mg ×2 at 0.7540 0.2384 0.5017
Mg ×2 at 0.2528 0.2571 0.9972
Mg ×2 at 0.2455 0.2577 0.4999
Mg ×1 at 0.7435 0.0000 0.7490
Mg ×1 at 0.7362 0.5000 0.7635
Mg ×1 at 0.7484 0.0000 0.2542
Mg ×1 at 0.7597 0.5000 0.2428
Mg ×1 at 0.2555 0.0000 0.7433
Mg ×1 at 0.2591 0.5000 0.7386
Mg ×1 at 0.2535 0.0000 0.2574
Mg ×1 at 0.2426 0.5000 0.2597
Sn ×1 at 0.0025 0.0000 0.0061
C ×1 at 0.9460 0.5000 0.5465
O ×1 at 0.7281 0.0000 0.0007
O ×1 at 0.7467 0.5000 0.9982
O ×1 at 0.7434 0.0000 0.5013
O ×1 at 0.7791 0.5000 0.5218
O ×1 at 0.2679 0.0000 0.9965
O ×1 at 0.2527 0.5000 0.9912
O ×1 at 0.2580 0.0000 0.5005
O ×1 at 0.2712 0.5000 0.4994
O ×2 at 0.7480 0.2482 0.7506
O ×2 at 0.7537 0.2520 0.2511
O ×2 at 0.2499 0.2530 0.7466
O ×2 at 0.2490 0.2515 0.2493
O ×2 at 0.0007 0.2726 0.9803
O ×2 at 0.9980 0.2316 0.5038
O ×2 at 0.4996 0.2540 0.0004
O ×2 at 0.5081 0.2535 0.4994
O ×1 at 0.0017 0.0000 0.7368
O ×1 at 0.9734 0.5000 0.7070
O ×1 at 0.0010 0.0000 0.2713
O ×1 at 0.0007 0.5000 0.2306
O ×1 at 0.4988 0.0000 0.7470
O ×1 at 0.5026 0.5000 0.7488
O ×1 at 0.5004 0.0000 0.2528
O ×1 at 0.5096 0.5000 0.2526
Volume 611.5 Å³ per formula unit, formation energy −2.857 eV/atom

### Mg30SnCO32
Space group P1 (No. 1), 64 atoms in the conventional cell
Cell: a = 8.407 Å, b = 8.502 Å, c = 8.512 Å, α = 89.60 °, β = 89.67 °, γ = 89.72 °
Mg: neighbours 5 to 6 O at 1.90–2.58 Å
Sn: neighbours 6 O at 1.95–2.12 Å
C: neighbours 1 O at 1.35 Å
O: neighbours 0 to 1 Sn at 1.95–2.12 Å, 4 to 6 Mg at 1.90–2.58 Å, 0 to 1 C at 1.35 Å
Volume 608.4 Å³ per formula unit, formation energy −2.880 eV/atom